Crystal structures (calculated, machine-learned potential, ±0.7 kcal/mol per atom)

LiMnPO4
Space group P2_1 (No. 4), 56 atoms in the conventional cell
Cell: a = 7.803 Å, b = 4.827 Å, c = 16.989 Å, β = 93.78 °
Li ×2 at 0.9558 0.2290 0.4285; neighbours 5 O at 1.95–2.29 Å
Li ×2 at 0.8961 0.7225 0.8742; neighbours 4 O at 1.86–2.26 Å
Li ×2 at 0.6217 0.2408 0.3677; neighbours 5 O at 2.01–2.22 Å
Li ×2 at 0.5354 0.6916 0.9538; neighbours 4 O at 1.79–1.97 Å
Mn ×2 at 0.9306 0.7625 0.2809; neighbours 6 O at 2.03–2.65 Å
Mn ×2 at 0.8348 0.7318 0.0673; neighbours 5 O at 2.08–2.33 Å
Mn ×2 at 0.6810 0.2680 0.5644; neighbours 6 O at 2.07–2.59 Å
Mn ×2 at 0.5518 0.4616 0.7772; neighbours 5 O at 1.99–2.30 Å
P ×2 at 0.7508 0.2203 0.1864; neighbours 4 O at 1.51–1.55 Å
P ×2 at 0.7401 0.6916 0.4452; neighbours 4 O at 1.53 Å
P ×2 at 0.7408 0.1920 0.9376; neighbours 4 O at 1.51–1.55 Å
P ×2 at 0.7848 0.7411 0.6892; neighbours 4 O at 1.53–1.57 Å
O ×2 at 0.8902 0.0491 0.1479; neighbours 1 P at 1.55 Å, 1 Li at 1.92 Å, 2 Mn at 2.08–2.65 Å
O ×2 at 0.8517 0.5525 0.5121; neighbours 1 P at 1.54 Å, 2 Li at 1.95–2.29 Å, 1 Mn at 2.15 Å
O ×2 at 0.9208 0.0625 0.9343; neighbours 1 P at 1.54 Å, 1 Li at 1.94 Å, 1 Mn at 2.08 Å
O ×2 at 0.9456 0.5897 0.6662; neighbours 1 P at 1.53 Å, 1 Li at 1.95 Å, 1 Mn at 2.03 Å
O ×2 at 0.8147 0.5213 0.1900; neighbours 1 P at 1.54 Å, 2 Mn at 2.09–2.33 Å
O ×2 at 0.7480 0.0083 0.4507; neighbours 1 P at 1.53 Å, 2 Li at 2.00 Å, 1 Mn at 2.39 Å
O ×2 at 0.7167 0.0848 0.2669; neighbours 1 P at 1.55 Å, 1 Li at 2.05 Å, 2 Mn at 2.26–2.28 Å
O ×2 at 0.8037 0.5756 0.3680; neighbours 1 P at 1.54 Å, 1 Mn at 2.04 Å, 2 Li at 2.15–2.26 Å
O ×2 at 0.6443 0.1916 0.8576; neighbours 1 P at 1.51 Å, 1 Mn at 1.99 Å
O ×2 at 0.7686 0.7168 0.7780; neighbours 1 P at 1.53 Å, 1 Li at 1.86 Å, 1 Mn at 2.09 Å
O ×2 at 0.7566 0.4945 0.9672; neighbours 1 P at 1.55 Å, 2 Li at 1.97–2.26 Å, 1 Mn at 2.11 Å
O ×2 at 0.7974 0.0434 0.6620; neighbours 1 P at 1.54 Å, 2 Mn at 2.13–2.51 Å
O ×2 at 0.5772 0.2039 0.1413; neighbours 1 P at 1.51 Å, 1 Li at 1.79 Å, 1 Mn at 2.12 Å
O ×2 at 0.5567 0.5776 0.4501; neighbours 1 P at 1.54 Å, 2 Mn at 2.07–2.59 Å, 1 Li at 2.22 Å
O ×2 at 0.6465 0.0134 0.9964; neighbours 1 P at 1.54 Å, 2 Li at 1.90 Å, 1 Mn at 2.29 Å
O ×2 at 0.6189 0.5937 0.6526; neighbours 1 P at 1.57 Å, 1 Li at 2.02 Å, 2 Mn at 2.25–2.30 Å
Volume 79.8 Å³ per formula unit, formation energy -407 kcal/mol

---

LiMnP2O8
Space group C2/c (No. 15), 48 atoms in the conventional cell
Cell: a = 8.751 Å, b = 4.664 Å, c = 12.992 Å, β = 100.98 °
Li ×4 at 0.0000 0.0348 0.2500; neighbours 4 O at 1.97–2.00 Å
Mn ×4 at 0.5000 0.5000 0.0000; neighbours 6 O at 1.85–1.92 Å
P ×8 at 0.6449 0.9714 0.8859; neighbours 4 O at 1.51–1.55 Å
O ×8 at 0.5470 0.6933 0.8797; neighbours 1 P at 1.55 Å, 1 Mn at 1.92 Å, 1 Li at 1.97 Å
O ×8 at 0.6234 0.8969 0.2747; neighbours 1 P at 1.55 Å, 1 Li at 2.00 Å
O ×8 at 0.6010 0.8249 0.4661; neighbours 1 P at 1.51 Å, 1 Mn at 1.85 Å
O ×8 at 0.8161 0.8798 0.9148; neighbours 1 P at 1.53 Å, 1 Mn at 1.86 Å
Volume 130.1 Å³ per formula unit, formation energy -579 kcal/mol

---

Li3Mn2P4O14
Space group P1 (No. 1), 92 atoms in the conventional cell
Cell: a = 9.747 Å, b = 9.752 Å, c = 11.016 Å, α = 76.59 °, β = 89.41 °, γ = 89.55 °
Li: neighbours 4 to 5 O at 1.78–2.37 Å
Mn: neighbours 5 to 6 O at 1.86–2.62 Å
P: neighbours 4 O at 1.47–1.62 Å
O: neighbours 1 to 2 P at 1.47–1.62 Å, 0 to 2 Li at 1.78–2.37 Å, 0 to 2 Mn at 1.86–2.62 Å
Volume 254.6 Å³ per formula unit, formation energy -1332 kcal/mol

---

Li5Mn2P3O12
Space group P1 (No. 1), 88 atoms in the conventional cell
Cell: a = 8.516 Å, b = 8.801 Å, c = 12.305 Å, α = 88.29 °, β = 88.08 °, γ = 89.58 °
Li: neighbours 4 to 6 O at 1.84–2.48 Å
Mn: neighbours 5 to 6 O at 2.02–2.52 Å
P: neighbours 4 O at 1.50–1.56 Å
O: neighbours 1 P at 1.50–1.56 Å, 0 to 4 Li at 1.84–2.48 Å, 0 to 1 Mn at 2.02–2.52 Å
Volume 230.3 Å³ per formula unit, formation energy -1306 kcal/mol

---

Li2Mn3P4O14
Space group P-1 (No. 2), 23 atoms in the conventional cell
Cell: a = 5.572 Å, b = 6.908 Å, c = 7.380 Å, α = 73.93 °, β = 82.72 °, γ = 67.13 °
Li ×2 at 0.6461 0.0275 0.6892; neighbours 4 O at 1.98–2.03 Å
Mn ×1 at 0.0000 0.0000 0.0000; neighbours 6 O at 2.18–2.24 Å
Mn ×2 at 0.2031 0.5136 0.3143; neighbours 6 O at 2.12–2.36 Å
P ×2 at 0.8079 0.2641 0.3423; neighbours 4 O at 1.50–1.62 Å
P ×2 at 0.6529 0.6880 0.0656; neighbours 4 O at 1.50–1.59 Å
O ×2 at 0.8402 0.7544 0.1458; neighbours 1 P at 1.53 Å, 2 Mn at 2.18–2.30 Å
O ×2 at 0.9478 0.3523 0.4444; neighbours 1 P at 1.52 Å, 2 Mn at 2.12–2.16 Å
O ×2 at 0.6672 0.7333 0.8546; neighbours 1 P at 1.50 Å, 1 Li at 2.03 Å, 1 Mn at 2.23 Å
O ×2 at 0.0263 0.9419 0.7134; neighbours 1 P at 1.50 Å, 1 Li at 1.98 Å, 1 Mn at 2.24 Å
O ×2 at 0.2630 0.5674 0.8625; neighbours 2 P at 1.59–1.62 Å
O ×2 at 0.5561 0.2644 0.4480; neighbours 1 P at 1.52 Å, 1 Li at 2.02 Å, 1 Mn at 2.17 Å
O ×2 at 0.3737 0.7773 0.1441; neighbours 1 P at 1.54 Å, 1 Li at 2.03 Å, 2 Mn at 2.24–2.36 Å
Volume 251.5 Å³ per formula unit, formation energy -1345 kcal/mol

---

LiMnP2O7
Space group P1 (No. 1), 22 atoms in the conventional cell
Cell: a = 4.870 Å, b = 6.647 Å, c = 7.978 Å, α = 92.20 °, β = 93.07 °, γ = 104.75 °
Li ×1 at 0.4409 0.5266 0.9316; neighbours 3 O at 1.99–2.07 Å
Li ×1 at 0.0620 0.9726 0.4405; neighbours 5 O at 1.95–2.12 Å
Mn ×1 at 0.5073 0.5006 0.4985; neighbours 6 O at 1.89–2.15 Å
Mn ×1 at 0.0092 0.0073 0.9990; neighbours 6 O at 1.88–2.31 Å
P ×1 at 0.5558 0.1573 0.7649; neighbours 4 O at 1.51–1.61 Å
P ×1 at 0.1427 0.7522 0.6960; neighbours 4 O at 1.50–1.61 Å
P ×1 at 0.8743 0.2571 0.2991; neighbours 4 O at 1.50–1.63 Å
P ×1 at 0.4576 0.8448 0.2286; neighbours 4 O at 1.50–1.60 Å
O ×1 at 0.4010 0.2158 0.9102; neighbours 1 P at 1.51 Å, 1 Li at 2.02 Å, 1 Mn at 2.22 Å
O ×1 at 0.0617 0.7675 0.8766; neighbours 1 P at 1.52 Å, 1 Mn at 1.92 Å
O ×1 at 0.8042 0.0675 0.8087; neighbours 1 P at 1.51 Å, 1 Mn at 1.88 Å
O ×1 at 0.3309 0.6007 0.6913; neighbours 1 P at 1.53 Å, 1 Mn at 1.97 Å, 1 Li at 2.07 Å
O ×1 at 0.6473 0.3310 0.6474; neighbours 1 P at 1.51 Å, 1 Mn at 1.89 Å
O ×1 at 0.3339 0.9772 0.6501; neighbours 2 P at 1.61 Å, 1 Li at 2.07 Å
O ×1 at 0.9075 0.7238 0.5617; neighbours 1 P at 1.50 Å, 1 Li at 1.95 Å, 1 Mn at 2.15 Å
O ×1 at 0.1161 0.2758 0.4286; neighbours 1 P at 1.50 Å, 1 Li at 1.97 Å, 1 Mn at 2.13 Å
O ×1 at 0.6908 0.0237 0.3362; neighbours 2 P at 1.60–1.63 Å, 1 Li at 2.06 Å
O ×1 at 0.3732 0.6778 0.3524; neighbours 1 P at 1.51 Å, 1 Mn at 1.89 Å
O ×1 at 0.6863 0.4038 0.3143; neighbours 1 P at 1.50 Å, 1 Mn at 1.92 Å
O ×1 at 0.2011 0.9349 0.1973; neighbours 1 P at 1.53 Å, 1 Mn at 1.93 Å, 1 Li at 2.12 Å
O ×1 at 0.9539 0.2449 0.1175; neighbours 1 P at 1.52 Å, 1 Mn at 1.89 Å
O ×1 at 0.5912 0.7881 0.0746; neighbours 1 P at 1.50 Å, 1 Li at 1.99 Å, 1 Mn at 2.31 Å
Volume 124.5 Å³ per formula unit, formation energy -623 kcal/mol

---

Li2MnP2O7
Space group P2_12_12_1 (No. 19), 48 atoms in the conventional cell
Cell: a = 7.362 Å, b = 7.524 Å, c = 10.257 Å
Li ×4 at 0.9458 0.2825 0.0561; neighbours 4 O at 1.92–2.26 Å
Li ×4 at 0.9702 0.2152 0.5366; neighbours 5 O at 1.95–2.36 Å
Mn ×4 at 0.7144 0.5431 0.2533; neighbours 6 O at 2.09–2.32 Å
P ×4 at 0.8976 0.8577 0.1854; neighbours 4 O at 1.51–1.61 Å
P ×4 at 0.8715 0.8450 0.6710; neighbours 4 O at 1.51–1.60 Å
O ×4 at 0.8203 0.0563 0.1690; neighbours 2 P at 1.60 Å, 1 Li at 2.26 Å
O ×4 at 0.9516 0.8376 0.8060; neighbours 1 P at 1.51 Å, 1 Li at 1.95 Å, 1 Mn at 2.22 Å
O ×4 at 0.8560 0.7936 0.3222; neighbours 1 P at 1.52 Å, 1 Li at 1.92 Å, 1 Mn at 2.27 Å
O ×4 at 0.8028 0.7359 0.0888; neighbours 1 P at 1.52 Å, 2 Li at 2.11 Å, 1 Mn at 2.32 Å
O ×4 at 0.8196 0.6668 0.6128; neighbours 1 P at 1.52 Å, 1 Li at 2.07 Å, 1 Mn at 2.15 Å
O ×4 at 0.9974 0.4501 0.9146; neighbours 1 P at 1.53 Å, 2 Li at 1.96–2.07 Å, 1 Mn at 2.27 Å
O ×4 at 0.9041 0.3813 0.3470; neighbours 1 P at 1.51 Å, 1 Mn at 2.09 Å, 1 Li at 2.36 Å
Volume 142.1 Å³ per formula unit, formation energy -699 kcal/mol

---

LiMnPO4
Space group Pbca (No. 61), 56 atoms in the conventional cell
Cell: a = 5.942 Å, b = 7.352 Å, c = 13.834 Å
Li ×8 at 0.2166 0.6758 0.7173; neighbours 4 O at 1.95–2.07 Å
Mn ×8 at 0.3796 0.6863 0.0310; neighbours 6 O at 2.05–2.44 Å
P ×8 at 0.8907 0.5535 0.1317; neighbours 4 O at 1.50–1.57 Å
O ×8 at 0.7902 0.4489 0.5486; neighbours 1 P at 1.57 Å, 3 Mn at 2.13–2.44 Å
O ×8 at 0.2882 0.5863 0.2708; neighbours 1 P at 1.50 Å, 2 Li at 1.95–2.06 Å
O ×8 at 0.4847 0.6284 0.6326; neighbours 1 P at 1.53 Å, 1 Li at 2.01 Å, 1 Mn at 2.05 Å
O ×8 at 0.0519 0.7103 0.1001; neighbours 1 P at 1.56 Å, 1 Li at 2.07 Å, 2 Mn at 2.18–2.22 Å
Volume 75.5 Å³ per formula unit, formation energy -411 kcal/mol